Relaxed crystal structures (calculated, ±3 kJ/mol per atom)

### Ta2O5
Space group Cm (No. 8), 42 atoms in the conventional cell
Cell: a = 12.606 Å, b = 6.955 Å, c = 7.129 Å, β = 121.95 °
Ta ×4 at 0.5128 0.7361 0.0155; neighbours 7 O at 1.92–2.13 Å
Ta ×2 at 0.2369 0.0000 0.9709; neighbours 7 O at 1.86–2.27 Å
Ta ×2 at 0.2878 0.0000 0.5258; neighbours 6 O at 1.85–2.12 Å
Ta ×2 at 0.2195 0.5000 0.4286; neighbours 5 O at 1.85–2.02 Å
Ta ×2 at 0.2845 0.5000 0.0231; neighbours 7 O at 1.96–2.24 Å
O ×2 at 0.0638 0.0000 0.9186; neighbours 3 Ta at 2.01 Å
O ×2 at 0.1946 0.0000 0.6782; neighbours 2 Ta at 1.86–1.98 Å
O ×4 at 0.1647 0.2303 0.3498; neighbours 3 Ta at 1.98–2.13 Å
O ×4 at 0.3643 0.7908 0.0366; neighbours 3 Ta at 1.99–2.24 Å
O ×4 at 0.1631 0.2983 0.9692; neighbours 3 Ta at 1.96–2.27 Å
O ×2 at 0.3144 0.0000 0.2941; neighbours 2 Ta at 1.85–1.97 Å
O ×4 at 0.4036 0.8037 0.7108; neighbours 2 Ta at 1.92 Å
O ×2 at 0.0554 0.5000 0.1357; neighbours 3 Ta at 1.98–2.02 Å
O ×2 at 0.2495 0.5000 0.7157; neighbours 2 Ta at 1.87–1.99 Å
O ×2 at 0.3351 0.5000 0.3435; neighbours 2 Ta at 1.85–2.02 Å
O ×2 at 0.4690 0.5000 0.1228; neighbours 3 Ta at 2.01–2.04 Å
Volume 88.4 Å³ per formula unit, formation energy −2030 kJ/mol

---

### Ta2O5
Space group P1 (No. 1), 105 atoms in the conventional cell
Cell: a = 10.679 Å, b = 11.588 Å, c = 11.768 Å, α = 90.81 °, β = 93.03 °, γ = 91.24 °
Ta: neighbours 5 to 7 O at 1.71–2.93 Å
O: neighbours 1 to 4 Ta at 1.71–2.93 Å
Volume 96.9 Å³ per formula unit, formation energy −1953 kJ/mol

---

### TaO10
Space group P1 (No. 1), 11 atoms in the conventional cell
Cell: a = 3.787 Å, b = 3.791 Å, c = 13.041 Å, α = 85.11 °, β = 87.01 °, γ = 81.57 °
Ta ×1 at 0.6984 0.1061 0.2366; neighbours 5 O at 1.72–1.99 Å
O ×1 at 0.2623 0.6900 0.9740; neighbours 1 O at 1.20 Å
O ×1 at 0.2275 0.9317 0.9075; neighbours 1 O at 1.20 Å
O ×1 at 0.7938 0.4880 0.7786; neighbours 1 O at 1.26 Å
O ×1 at 0.9689 0.3350 0.5311; neighbours 1 O at 1.21 Å
O ×1 at 0.7595 0.7840 0.7255; neighbours 2 O at 1.26 Å
O ×1 at 0.1760 0.5134 0.4863; neighbours 1 O at 1.21 Å
O ×1 at 0.4912 0.8562 0.6693; neighbours 1 O at 1.27 Å
O ×1 at 0.1919 0.0935 0.2837; neighbours 2 Ta at 1.99 Å
O ×1 at 0.6924 0.5934 0.2836; neighbours 2 Ta at 1.99 Å
O ×1 at 0.7170 0.1414 0.1044; neighbours 1 Ta at 1.72 Å
Volume 184.4 Å³ per formula unit, formation energy −659 kJ/mol

---

### Ta10O9
Space group Cm (No. 8), 38 atoms in the conventional cell
Cell: a = 31.281 Å, b = 2.820 Å, c = 5.029 Å, β = 93.21 °
Ta ×2 at 0.4957 0.5000 0.9997; neighbours 4 O at 2.05–2.29 Å, 6 Ta at 2.82–2.88 Å
Ta ×2 at 0.4962 0.0000 0.4999; neighbours 4 O at 2.07–2.29 Å, 6 Ta at 2.82–2.88 Å
Ta ×2 at 0.3883 0.0000 0.7848; neighbours 5 O at 2.07–2.12 Å, 4 Ta at 2.82 Å
Ta ×2 at 0.3859 0.5000 0.2966; neighbours 4 O at 2.08–2.19 Å, 4 Ta at 2.82 Å
Ta ×2 at 0.3027 0.5000 0.6015; neighbours 4 O at 2.17–2.34 Å, 4 Ta at 2.82 Å
Ta ×2 at 0.1996 0.5000 0.9023; neighbours 6 O at 2.26–2.37 Å, 4 Ta at 2.82–2.86 Å
Ta ×2 at 0.0973 0.5000 0.2004; neighbours 6 O at 2.28–2.33 Å, 6 Ta at 2.82–2.89 Å
Ta ×2 at 0.2997 0.0000 0.1161; neighbours 5 O at 2.23–2.37 Å, 4 Ta at 2.82 Å
Ta ×2 at 0.1995 0.0000 0.4064; neighbours 6 O at 2.24–2.34 Å, 4 Ta at 2.82–2.86 Å
Ta ×2 at 0.0972 0.0000 0.7016; neighbours 6 O at 2.29–2.32 Å, 6 Ta at 2.82–2.89 Å
O ×2 at 0.4301 0.0000 0.4807; neighbours 4 Ta at 2.07–2.15 Å
O ×2 at 0.2513 0.5000 0.2649; neighbours 6 Ta at 2.23–2.37 Å
O ×2 at 0.3465 0.5000 0.9504; neighbours 6 Ta at 2.08–2.23 Å
O ×2 at 0.4302 0.5000 0.9732; neighbours 4 Ta at 2.05–2.19 Å
O ×2 at 0.1481 0.0000 0.0498; neighbours 6 Ta at 2.28–2.34 Å
O ×2 at 0.2490 0.0000 0.7470; neighbours 6 Ta at 2.24–2.37 Å
O ×2 at 0.0462 0.5000 0.8508; neighbours 6 Ta at 2.28–2.31 Å
O ×2 at 0.1486 0.5000 0.5539; neighbours 6 Ta at 2.28–2.33 Å
O ×2 at 0.0462 0.0000 0.3485; neighbours 6 Ta at 2.27–2.32 Å
Volume 221.4 Å³ per formula unit, formation energy −2720 kJ/mol

---

### TaO
Space group R-3m (No. 166), 6 atoms in the conventional cell
Cell: a = 2.799 Å, c = 9.634 Å
Ta ×3 at 0.6667 0.3333 0.8333; neighbours 6 O at 2.28 Å, 6 Ta at 2.80 Å
O ×3 at 0.3333 0.6667 0.6667; neighbours 6 Ta at 2.28 Å
Volume 21.8 Å³ per formula unit, formation energy −289 kJ/mol

---

### Ta3O8
Space group P2/m (No. 10), 44 atoms in the conventional cell
Cell: a = 9.083 Å, b = 3.790 Å, c = 16.886 Å, β = 90.98 °
Ta ×2 at 0.3169 0.0000 0.7500; neighbours 7 O at 1.90–2.15 Å
Ta ×2 at 0.6018 0.0000 0.8703; neighbours 6 O at 1.89–2.08 Å
Ta ×2 at 0.6064 0.0000 0.6335; neighbours 6 O at 1.90–2.10 Å
Ta ×2 at 0.1977 0.0000 0.9381; neighbours 6 O at 1.92–2.09 Å
Ta ×2 at 0.2034 0.0000 0.5600; neighbours 6 O at 1.85–2.11 Å
Ta ×2 at 0.9578 0.0000 0.7470; neighbours 6 O at 1.88–2.07 Å
O ×2 at 0.5402 0.0000 0.7509; neighbours 3 Ta at 2.03–2.08 Å
O ×2 at 0.3860 0.0000 0.8721; neighbours 3 Ta at 1.96–2.15 Å
O ×2 at 0.3753 0.0000 0.6331; neighbours 3 Ta at 1.97–2.10 Å
O ×2 at 0.1345 0.0000 0.8261; neighbours 3 Ta at 1.97–2.11 Å
O ×2 at 0.1242 0.0000 0.6770; neighbours 3 Ta at 1.94–2.12 Å
O ×2 at 0.8197 0.0000 0.8412; neighbours 2 Ta at 2.04 Å
O ×2 at 0.8056 0.0000 0.6699; neighbours 2 Ta at 1.88–1.90 Å
O ×2 at 0.3062 0.5000 0.7553; neighbours 2 Ta at 1.90 Å
O ×2 at 0.6551 0.0000 0.9791; neighbours 2 Ta at 1.89–1.92 Å
O ×2 at 0.6658 0.0000 0.5231; neighbours 2 Ta at 1.85–1.95 Å
O ×2 at 0.6318 0.5000 0.8608; neighbours 2 Ta at 1.92 Å
O ×2 at 0.5824 0.5000 0.6278; neighbours 2 Ta at 1.91 Å
O ×1 at 0.0000 0.0000 0.0000; neighbours 2 Ta at 2.09 Å
O ×1 at 0.0000 0.0000 0.5000; neighbours 2 Ta at 2.09 Å
O ×2 at 0.1606 0.5000 0.9480; neighbours 2 Ta at 1.93 Å
O ×2 at 0.1592 0.5000 0.5574; neighbours 2 Ta at 1.94 Å
O ×2 at 0.9413 0.5000 0.7661; neighbours 2 Ta at 1.93 Å
Volume 145.3 Å³ per formula unit, formation energy −2970 kJ/mol